# Polymorphs of Mo5As4 (computed, ±1.4 kcal/mol)

1) I4/m, 149.9 Å³ per formula unit, relative energy 0.0 kcal/mol
   Mo: 5 As at 2.48–2.66 Å, 8 Mo at 2.78–3.27 Å
   Mo: 10 Mo at 2.78–3.27 Å, 4 As at 2.80 Å
   As: 6 Mo at 2.48–2.80 Å

2) I4/m, 138.7 Å³ per formula unit, relative energy 42.0 kcal/mol
   Mo: 5 As at 2.58–2.87 Å, 8 Mo at 2.72–3.24 Å
   Mo: 8 As at 2.64 Å, 6 Mo at 3.14–3.24 Å
   As: 7 Mo at 2.58–2.87 Å